# Crystal structures (computed, ±0.05 eV per atom)

### LiY3Se6
Space group P1 (No. 1), 10 atoms in the conventional cell
Cell: a = 3.886 Å, b = 6.121 Å, c = 10.628 Å, α = 81.84 °, β = 87.42 °, γ = 73.71 °
Li ×1 at 0.9471 0.9537 0.9759; neighbours 6 Se at 2.51–2.97 Å
Y ×1 at 0.9219 0.0530 0.5131; neighbours 6 Se at 2.73–3.21 Å
Y ×1 at 0.1480 0.5170 0.7735; neighbours 8 Se at 2.81–3.82 Å
Y ×1 at 0.7283 0.4683 0.2035; neighbours 8 Se at 2.79–3.63 Å
Se ×1 at 0.5612 0.7335 0.5917; neighbours 4 Y at 2.73–2.94 Å
Se ×1 at 0.2762 0.3720 0.4021; neighbours 4 Y at 2.79–2.95 Å
Se ×1 at 0.3439 0.1913 0.0916; neighbours 1 Se at 2.44 Å, 2 Li at 2.73–2.82 Å, 3 Y at 2.84–3.67 Å
Se ×1 at 0.1944 0.8913 0.2427; neighbours 1 Se at 2.44 Å, 4 Y at 2.90–3.63 Å, 1 Li at 2.97 Å
Se ×1 at 0.5638 0.6505 0.9497; neighbours 2 Li at 2.62–2.73 Å, 3 Y at 2.80–2.89 Å
Se ×1 at 0.8152 0.1694 0.7562; neighbours 1 Li at 2.51 Å, 4 Y at 2.76–3.82 Å
Volume 240.2 Å³ per formula unit, formation energy -17.59 eV per formula unit

### LiYSe2
Space group I4_1/amd (No. 141), 16 atoms in the conventional cell, origin choice 2
Cell: a = 5.637 Å, c = 11.430 Å
Li ×4 at 0.5000 0.2500 0.1250; neighbours 6 Se at 2.82–2.89 Å
Y ×4 at 0.0000 0.2500 0.8750; neighbours 6 Se at 2.82 Å
Se ×8 at 0.5000 0.7500 0.1277; neighbours 3 Li at 2.82–2.89 Å, 3 Y at 2.82 Å
Volume 90.8 Å³ per formula unit, formation energy -7.86 eV per formula unit
Same arrangement of atoms: ScAlN2, LiZnO2, LiErS2, LiZrO2

### Li7Si3
Space group P3_212 (No. 153), 60 atoms in the conventional cell
Cell: a = 7.559 Å, c = 17.905 Å
Li ×3 at 0.8889 0.1111 0.6667; neighbours 8 Li at 2.69–2.73 Å
Li ×3 at 0.5570 0.4430 0.6667; neighbours 8 Li at 2.69–2.73 Å
Li ×6 at 0.2243 0.4467 0.1983; neighbours 7 Li at 2.65–2.90 Å, 3 Si at 2.67–2.69 Å
Li ×6 at 0.2432 0.4668 0.0445; neighbours 4 Si at 2.62–2.81 Å, 7 Li at 2.73–3.20 Å
Li ×6 at 0.8919 0.1143 0.5166; neighbours 5 Li at 2.57–2.69 Å, 6 Si at 2.62–2.94 Å
Li ×6 at 0.9131 0.1354 0.3735; neighbours 4 Si at 2.55–2.81 Å, 6 Li at 2.57–2.90 Å
Li ×6 at 0.8923 0.4472 0.8497; neighbours 6 Li at 2.57–3.20 Å, 6 Si at 2.62–2.93 Å
Li ×6 at 0.9154 0.4694 0.7064; neighbours 4 Si at 2.54–2.83 Å, 6 Li at 2.57–2.89 Å
Si ×6 at 0.2097 0.4274 0.8991; neighbours 1 Si at 2.36 Å, 9 Li at 2.62–2.93 Å
Si ×6 at 0.8795 0.1023 0.2319; neighbours 1 Si at 2.34 Å, 9 Li at 2.55–2.94 Å
Si ×6 at 0.8721 0.4319 0.5653; neighbours 1 Si at 2.34 Å, 9 Li at 2.54–2.94 Å
Volume 147.6 Å³ per formula unit, formation energy -2.59 eV per formula unit

### Li12Si7
Space group Pnma (No. 62), 152 atoms in the conventional cell
Cell: a = 8.487 Å, b = 19.562 Å, c = 14.227 Å
Li ×4 at 0.1624 0.2500 0.8325; neighbours 3 Si at 2.62–2.94 Å, 7 Li at 2.75–3.11 Å
Li ×4 at 0.1137 0.2500 0.6331; neighbours 5 Si at 2.62–2.87 Å, 5 Li at 2.81–2.89 Å
Li ×8 at 0.9949 0.3752 0.4725; neighbours 7 Li at 2.55–3.19 Å, 4 Si at 2.63–2.78 Å
Li ×8 at 0.3421 0.3880 0.4949; neighbours 7 Li at 2.58–3.07 Å, 4 Si at 2.61–2.97 Å
Li ×8 at 0.3772 0.1652 0.6596; neighbours 4 Si at 2.56–2.85 Å, 5 Li at 2.58–2.94 Å
Li ×8 at 0.8702 0.9722 0.9345; neighbours 5 Si at 2.58–2.79 Å, 6 Li at 2.80–3.08 Å
Li ×8 at 0.1303 0.1131 0.2643; neighbours 5 Si at 2.61–2.80 Å, 7 Li at 2.83–3.20 Å
Li ×8 at 0.8674 0.9945 0.5664; neighbours 8 Li at 2.67–3.20 Å, 5 Si at 2.67–2.78 Å
Li ×8 at 0.8735 0.1456 0.6390; neighbours 7 Li at 2.61–3.13 Å, 5 Si at 2.65–2.78 Å
Li ×8 at 0.3710 0.0312 0.7448; neighbours 5 Li at 2.78–2.89 Å, 8 Si at 2.82–2.96 Å
Li ×8 at 0.6384 0.3289 0.4786; neighbours 3 Si at 2.64–2.85 Å, 8 Li at 2.77–3.16 Å
Li ×8 at 0.3611 0.3113 0.1619; neighbours 6 Li at 2.40–2.92 Å, 5 Si at 2.66–2.93 Å
Li ×8 at 0.1073 0.8129 0.8438; neighbours 6 Li at 2.46–2.92 Å, 5 Si at 2.67–2.82 Å
Si ×4 at 0.1146 0.7500 0.4911; neighbours 1 Si at 2.38 Å, 10 Li at 2.62–2.94 Å
Si ×4 at 0.6223 0.7500 0.4870; neighbours 1 Si at 2.37 Å, 9 Li at 2.67–2.82 Å
Si ×4 at 0.8713 0.7500 0.7345; neighbours 1 Si at 2.36 Å, 10 Li at 2.68–2.82 Å
Si ×4 at 0.8663 0.7500 0.5684; neighbours 3 Si at 2.36 Å, 7 Li at 2.78–2.93 Å
Si ×8 at 0.6246 0.3682 0.7517; neighbours 2 Si at 2.36 Å, 8 Li at 2.56–2.92 Å
Si ×8 at 0.6075 0.4353 0.6139; neighbours 2 Si at 2.36 Å, 8 Li at 2.66–2.97 Å
Si ×8 at 0.6176 0.5507 0.6663; neighbours 2 Si at 2.35–2.38 Å, 8 Li at 2.58–2.96 Å
Si ×8 at 0.6205 0.5533 0.8315; neighbours 2 Si at 2.35 Å, 8 Li at 2.61–2.95 Å
Si ×8 at 0.6306 0.4395 0.8860; neighbours 2 Si at 2.36 Å, 7 Li at 2.64–2.82 Å
Volume 295.3 Å³ per formula unit, formation energy -4.56 eV per formula unit